Crystal structures (computed, machine-learned potential, ±0.05 eV/atom)

Tb5IrBr9
Space group I4_1/a (No. 88), 240 atoms in the conventional cell
Cell: a = 12.693 Å, c = 45.057 Å
Tb ×16; neighbours 5 Br at 2.86–3.08 Å
Tb ×16; neighbours 5 Br at 2.86–3.09 Å
Tb ×16; neighbours 5 Br at 2.88–2.95 Å
Tb ×16; neighbours 3 Br at 2.94–2.98 Å
Tb ×16; neighbours 6 Br at 2.73–2.89 Å
Ir ×16; neighbours 3 Ir at 3.36 Å
Br ×16; neighbours 3 Tb at 2.88–2.98 Å
Br ×16; neighbours 3 Tb at 2.89–2.94 Å
Br ×16; neighbours 3 Tb at 2.88–2.97 Å
Br ×16; neighbours 3 Tb at 2.86–3.08 Å
Br ×16; neighbours 3 Tb at 2.86–3.09 Å
Br ×16; neighbours 3 Tb at 2.89–2.91 Å
Br ×16; neighbours 2 Tb at 2.73–2.95 Å
Br ×16; neighbours 2 Tb at 2.78–2.81 Å
Br ×16; neighbours 2 Tb at 2.79–2.84 Å
Volume 453.7 Å³ per formula unit, formation energy -1.871 eV/atom
Same arrangement of atoms: Sc5RuCl9, Tb5RhBr9, Y5RuBr9, Y5IrBr9

TeO2
Space group P4_12_12 (No. 92), 12 atoms in the conventional cell
Cell: a = 4.777 Å, c = 7.602 Å
Te ×4; neighbours 4 O at 1.88–2.11 Å
O ×8; neighbours 2 Te at 1.88–2.11 Å
Volume 43.4 Å³ per formula unit, formation energy -1.122 eV/atom
Same arrangement of atoms: SnF2

V3O2F5
Space group Immm (No. 71), 40 atoms in the conventional cell
Cell: a = 6.223 Å, b = 7.388 Å, c = 13.398 Å
V ×4; neighbours 2 O at 1.90 Å, 4 F at 1.97–2.08 Å
V ×8; neighbours 2 O at 1.92 Å, 4 F at 1.94–2.08 Å
O ×8; neighbours 3 V at 1.90–1.92 Å
F ×4; neighbours 2 V at 1.97 Å
F ×8; neighbours 3 V at 2.08 Å
F ×8; neighbours 2 V at 1.94 Å
Volume 154.0 Å³ per formula unit, formation energy -2.824 eV/atom

Mg6PrY
Space group R-3m (No. 166), 24 atoms in the conventional cell
Cell: a = 5.179 Å, c = 25.404 Å
Pr ×3; neighbours 14 Mg at 3.18–3.67 Å
Y ×3; neighbours 14 Mg at 3.14–3.65 Å
Mg ×6; neighbours 4 Mg at 3.13–3.18 Å, 3 Y at 3.16 Å, 1 Pr at 3.20 Å
Mg ×6; neighbours 1 Y at 3.14 Å, 4 Mg at 3.17–3.22 Å, 3 Pr at 3.18 Å
Mg ×6; neighbours 8 Mg at 3.13–3.22 Å, 3 Y at 3.65 Å, 3 Pr at 3.67 Å
Volume 196.7 Å³ per formula unit, formation energy -0.117 eV/atom
Same arrangement of atoms: Pd6BiSe

PrCo9Si4
Space group I4/mcm (No. 140), 56 atoms in the conventional cell
Cell: a = 7.722 Å, c = 11.494 Å
Pr ×4; neighbours 16 Co at 3.14–3.30 Å, 8 Si at 3.23 Å
Co ×16; neighbours 4 Si at 2.31–2.41 Å, 7 Co at 2.50–3.09 Å, 2 Pr at 3.14 Å
Co ×16; neighbours 7 Co at 2.30–3.26 Å, 4 Si at 2.47–2.53 Å, 2 Pr at 3.30 Å
Co ×4; neighbours 4 Si at 2.31 Å, 8 Co at 2.39–2.51 Å
Si ×16; neighbours 9 Co at 2.31–2.53 Å, 2 Pr at 3.23 Å
Volume 171.3 Å³ per formula unit, formation energy -0.445 eV/atom
Same arrangement of atoms: SmCo9Si4, NdCo9Si4, LaCo9Si4, TbCo9Si4

Ca7MgMn7TiO20
Space group P1 (No. 1), 144 atoms in the conventional cell
Cell: a = 10.655 Å, b = 10.904 Å, c = 16.705 Å, α = 70.99 °, β = 71.77 °, γ = 89.56 °
Ca: neighbours 8 to 9 O at 2.20–3.15 Å
Mg: neighbours 4 to 6 O at 1.95–2.55 Å
Ti: neighbours 6 O at 1.84–2.10 Å
Mn: neighbours 4 to 6 O at 1.84–2.09 Å
O: neighbours 0 to 2 Mn at 1.84–2.09 Å, 1 to 4 Ca at 2.20–3.15 Å, 0 to 2 Ti at 1.84–2.10 Å, 0 to 2 Mg at 1.95–2.55 Å
Volume 433.3 Å³ per formula unit, formation energy -2.673 eV/atom

---

Crystal structures (±5 kJ/mol per atom)

### ZnN
Space group Pm-3m (No. 221), 2 atoms in the conventional cell
Cell: a = 2.695 Å
Zn ×1 at 0.5000 0.5000 0.5000; neighbours 8 N at 2.33 Å
N ×1 at 0.0000 0.0000 0.0000; neighbours 8 Zn at 2.33 Å
Volume 19.6 Å³ per formula unit, formation energy 216 kJ/mol

### Rb3HoF6
Space group I4/mmm (No. 139), 20 atoms in the conventional cell
Cell: a = 6.975 Å, c = 9.541 Å
Rb ×4 at 0.0000 0.5000 0.2500; neighbours 8 F at 2.74–3.49 Å
Rb ×2 at 0.5000 0.5000 0.0000; neighbours 2 F at 2.58 Å
Ho ×2 at 0.0000 0.0000 0.0000; neighbours 6 F at 2.14–2.19 Å
F ×8 at 0.8074 0.5000 0.5000; neighbours 1 Ho at 2.14 Å, 2 Rb at 2.74 Å
F ×4 at 0.0000 0.0000 0.2300; neighbours 1 Ho at 2.19 Å, 5 Rb at 2.58–3.49 Å
Volume 232.1 Å³ per formula unit, formation energy -3320 kJ/mol

### Cd15As9Cl2O37
Space group R-3 (No. 148), 378 atoms in the conventional cell
Cell: a = 17.289 Å, c = 19.369 Å
Cd ×18 at 0.9975 0.3313 0.4995; neighbours 6 O at 2.27–2.36 Å
Cd ×18 at 0.6679 0.9985 0.3327; neighbours 6 O at 2.26–2.37 Å
Cd ×18 at 0.8967 0.0700 0.4186; neighbours 5 O at 2.20–2.47 Å, 1 Cl at 2.63 Å
Cd ×18 at 0.9083 0.0640 0.7493; neighbours 6 O at 2.22–2.48 Å
Cd ×18 at 0.5647 0.4053 0.4153; neighbours 5 O at 2.19–2.46 Å, 1 Cl at 2.63 Å
As ×18 at 0.4064 0.2163 0.4188; neighbours 4 O at 1.66–1.71 Å
As ×18 at 0.7363 0.8802 0.4149; neighbours 4 O at 1.66–1.70 Å
As ×18 at 0.7391 0.8816 0.7499; neighbours 4 O at 1.66–1.71 Å
Cl ×6 at 0.0000 0.0000 0.0961; neighbours 3 Cd at 2.63 Å
Cl ×6 at 0.0000 0.0000 0.4044; neighbours 3 Cd at 2.63 Å
O ×18 at 0.7056 0.7732 0.7507; neighbours 1 As at 1.66 Å, 2 Cd at 2.28 Å
O ×18 at 0.3778 0.1092 0.4166; neighbours 1 As at 1.66 Å, 2 Cd at 2.27–2.32 Å
O ×18 at 0.7142 0.7748 0.4163; neighbours 1 As at 1.66 Å, 2 Cd at 2.26–2.30 Å
O ×18 at 0.4660 0.2761 0.4873; neighbours 1 As at 1.68 Å, 2 Cd at 2.22–2.46 Å
O ×18 at 0.7991 0.9411 0.4826; neighbours 1 As at 1.69 Å, 2 Cd at 2.20–2.36 Å
O ×18 at 0.8013 0.9409 0.8178; neighbours 1 As at 1.68 Å, 2 Cd at 2.19–2.40 Å
O ×18 at 0.1960 0.0603 0.3174; neighbours 1 As at 1.68 Å, 2 Cd at 2.20–2.38 Å
O ×18 at 0.2050 0.0588 0.6538; neighbours 1 As at 1.69 Å, 2 Cd at 2.23–2.47 Å
O ×18 at 0.5317 0.7236 0.6492; neighbours 1 As at 1.69 Å, 2 Cd at 2.20–2.36 Å
O ×18 at 0.3135 0.2274 0.4175; neighbours 1 As at 1.71 Å, 3 Cd at 2.30–2.35 Å
O ×18 at 0.6425 0.8891 0.4169; neighbours 1 As at 1.70 Å, 3 Cd at 2.35–2.48 Å
O ×18 at 0.6480 0.8954 0.7486; neighbours 1 As at 1.71 Å, 3 Cd at 2.32–2.36 Å
O ×6 at 0.0000 0.0000 0.7499; neighbours 3 Cd at 2.34 Å
Volume 835.7 Å³ per formula unit, formation energy -9274 kJ/mol

### Li3Bi
Space group Fm-3m (No. 225), 16 atoms in the conventional cell
Cell: a = 6.629 Å
Li ×8 at 0.2500 0.2500 0.2500; neighbours 4 Bi at 2.87 Å, 4 Li at 2.87 Å
Li ×4 at 0.0000 0.0000 0.0000; neighbours 8 Li at 2.87 Å, 6 Bi at 3.31 Å
Bi ×4 at 0.0000 0.5000 0.0000; neighbours 14 Li at 2.87–3.31 Å
Volume 72.8 Å³ per formula unit, formation energy -241 kJ/mol

### NaHg
Space group Cmcm (No. 63), 16 atoms in the conventional cell
Cell: a = 7.002 Å, b = 10.902 Å, c = 5.110 Å
Na ×4 at 0.5000 0.6824 0.2500; neighbours 8 Hg at 3.14–3.27 Å, 4 Na at 3.27–3.55 Å
Na ×4 at 0.5000 0.1304 0.2500; neighbours 8 Hg at 3.09–3.45 Å, 6 Na at 3.27–3.82 Å
Hg ×8 at 0.2129 0.0845 0.7500; neighbours 3 Hg at 2.98–3.15 Å, 8 Na at 3.09–3.45 Å
Volume 48.8 Å³ per formula unit, formation energy -47 kJ/mol

### MgTl
Space group Pm-3m (No. 221), 2 atoms in the conventional cell
Cell: a = 3.590 Å
Mg ×1 at 0.5000 0.5000 0.5000; neighbours 8 Tl at 3.11 Å
Tl ×1 at 0.0000 0.0000 0.0000; neighbours 8 Mg at 3.11 Å, 6 Tl at 3.59 Å
Volume 46.3 Å³ per formula unit, formation energy -20 kJ/mol